Relaxed crystal structures (computed, machine-learned potential, ±0.07 eV/atom)

### CuAsTe
Space group Pnma (No. 62), 12 atoms in the conventional cell
Cell: a = 12.265 Å, b = 4.178 Å, c = 5.701 Å
Cu ×4; neighbours 1 As at 2.36 Å, 3 Te at 2.52–2.56 Å
Te ×4; neighbours 3 Cu at 2.52–2.56 Å, 1 As at 2.59 Å
As ×4; neighbours 1 Cu at 2.36 Å, 2 As at 2.56 Å, 1 Te at 2.59 Å
Volume 73.0 Å³ per formula unit, formation energy -0.071 eV/atom

### UCu2As2
Space group P-3m1 (No. 164), 5 atoms in the conventional cell
Cell: a = 4.059 Å, c = 6.516 Å
U ×1; neighbours 6 As at 2.87 Å, 6 Cu at 3.33 Å, 6 U at 4.06 Å
Cu ×2; neighbours 4 As at 2.45–2.49 Å, 3 Cu at 2.94 Å, 3 U at 3.33 Å
As ×2; neighbours 4 Cu at 2.45–2.49 Å, 3 U at 2.87 Å
Volume 93.0 Å³ per formula unit, formation energy -0.597 eV/atom
Same arrangement of atoms: YbZn2As2, SrMn2Sb2, EuCd2As2, SrCd2P2

### UCuAs2
Space group P4/nmm (No. 129), 8 atoms in the conventional cell
Cell: a = 5.289 Å, c = 5.699 Å
U ×2; neighbours 10 As at 2.73–3.93 Å, 4 Cu at 3.30 Å, 4 U at 4.13 Å
Cu ×2; neighbours 6 As at 2.75–2.85 Å, 4 U at 3.30 Å
As ×2; neighbours 6 U at 2.73–3.93 Å, 4 Cu at 2.75 Å
As ×2; neighbours 4 U at 2.79 Å, 2 Cu at 2.85 Å
Volume 79.7 Å³ per formula unit, formation energy -0.381 eV/atom

### Y2CuAs3
Space group R3m (No. 160), 18 atoms in the conventional cell
Cell: a = 4.015 Å, c = 29.187 Å
Y ×3; neighbours 6 As at 2.85–2.93 Å, 9 Y at 4.02–4.09 Å
Y ×3; neighbours 6 As at 2.88 Å, 3 Cu at 3.23 Å, 9 Y at 4.02–4.09 Å
Cu ×3; neighbours 4 As at 2.32–2.38 Å, 3 Y at 3.23 Å
As ×3; neighbours 3 Cu at 2.38 Å, 3 Y at 2.89 Å
As ×3; neighbours 1 Cu at 2.32 Å, 3 Y at 2.93 Å
As ×3; neighbours 6 Y at 2.85–2.88 Å
Volume 135.8 Å³ per formula unit, formation energy -0.920 eV/atom
Same arrangement of atoms: Nd2ZnSb3